Crystal structures (calculated, machine-learned potential, ±0.05 eV per atom)

### SrLaI5
Space group C2/c (No. 15), 28 atoms in the conventional cell
Cell: a = 6.287 Å, b = 21.633 Å, c = 7.811 Å, β = 94.31 °
Sr ×4; neighbours 10 I at 3.41–4.02 Å
La ×4; neighbours 8 I at 3.24–3.34 Å
I ×8; neighbours 2 La at 3.24 Å, 1 Sr at 3.50 Å
I ×8; neighbours 1 La at 3.24 Å, 3 Sr at 3.41–3.82 Å
I ×4; neighbours 2 La at 3.34 Å, 2 Sr at 4.02 Å
Volume 264.8 Å³ per formula unit, formation energy −12.35 eV per formula unit

### Cd3FeS4
Space group P-4m2 (No. 115), 8 atoms in the conventional cell
Cell: a = 4.072 Å, c = 11.354 Å
Cd ×2; neighbours 4 S at 2.52 Å
Cd ×1; neighbours 4 S at 2.52 Å
Fe ×1; neighbours 4 S at 2.37 Å
S ×2; neighbours 4 Cd at 2.52 Å
S ×2; neighbours 2 Fe at 2.37 Å, 2 Cd at 2.52 Å
Volume 188.2 Å³ per formula unit, formation energy −5.65 eV per formula unit

### GaN
Space group P1 (No. 1), 100 atoms in the conventional cell
Cell: a = 10.838 Å, b = 10.947 Å, c = 12.646 Å, α = 83.96 °, β = 89.18 °, γ = 85.97 °
Ga: neighbours 0 to 4 N at 1.82–2.38 Å, 0 to 2 Ga at 2.39–2.47 Å
N: neighbours 0 to 1 N at 1.10–1.53 Å, 0 to 4 Ga at 1.82–2.38 Å
Volume 29.8 Å³ per formula unit, formation energy 0.23 eV per formula unit

### Tb3Rh
Space group Pnma (No. 62), 16 atoms in the conventional cell
Cell: a = 7.113 Å, b = 9.442 Å, c = 6.277 Å
Tb ×8; neighbours 3 Rh at 2.83–3.31 Å, 11 Tb at 3.51–3.91 Å
Tb ×4; neighbours 3 Rh at 2.76–3.80 Å, 12 Tb at 3.54–3.91 Å
Rh ×4; neighbours 9 Tb at 2.76–3.80 Å
Volume 105.4 Å³ per formula unit, formation energy −1.92 eV per formula unit

### Cr3O8
Space group Cc (No. 9), 44 atoms in the conventional cell
Cell: a = 6.155 Å, b = 9.306 Å, c = 11.323 Å, β = 97.72 °
Cr ×4; neighbours 5 O at 1.56–1.99 Å
Cr ×4; neighbours 5 O at 1.56–1.98 Å
Cr ×4; neighbours 4 O at 1.57–1.78 Å
O ×4; neighbours 1 Cr at 1.57 Å
O ×4; neighbours 2 Cr at 1.82–1.84 Å
O ×4; neighbours 1 Cr at 1.58 Å
O ×4; neighbours 1 Cr at 1.56 Å
O ×4; neighbours 1 Cr at 1.56 Å
O ×4; neighbours 2 Cr at 1.82 Å
O ×4; neighbours 3 Cr at 1.78–1.99 Å
O ×4; neighbours 3 Cr at 1.77–1.97 Å
Volume 160.7 Å³ per formula unit, formation energy −16.81 eV per formula unit

### LaSe
Space group Pm-3m (No. 221), 2 atoms in the conventional cell
Cell: a = 3.679 Å
La ×1; neighbours 8 Se at 3.19 Å
Se ×1; neighbours 8 La at 3.19 Å
Volume 49.8 Å³ per formula unit, formation energy −4.03 eV per formula unit

### Sr14Fe14O39
Space group P1 (No. 1), 67 atoms in the conventional cell
Cell: a = 5.458 Å, b = 12.157 Å, c = 13.338 Å, α = 111.31 °, β = 90.12 °, γ = 102.83 °
Sr: neighbours 10 to 12 O at 2.55–2.98 Å
Fe: neighbours 5 to 6 O at 1.82–2.11 Å
O: neighbours 2 Fe at 1.82–2.11 Å, 4 Sr at 2.55–2.98 Å
Volume 800.5 Å³ per formula unit, formation energy −155.52 eV per formula unit

### Cu2NiMn3P6O24
Space group P1 (No. 1), 36 atoms in the conventional cell
Cell: a = 8.187 Å, b = 8.193 Å, c = 8.343 Å, α = 91.36 °, β = 118.74 °, γ = 118.98 °
Mn ×1; neighbours 6 O at 1.84–1.95 Å
Mn ×1; neighbours 6 O at 1.81–1.94 Å
Mn ×1; neighbours 6 O at 1.83–1.98 Å
Cu ×1; neighbours 6 O at 1.99–2.24 Å
Cu ×1; neighbours 6 O at 2.03–2.31 Å
Ni ×1; neighbours 6 O at 1.94–2.12 Å
P ×1; neighbours 4 O at 1.47–1.57 Å
P ×1; neighbours 4 O at 1.47–1.58 Å
P ×1; neighbours 4 O at 1.47–1.57 Å
P ×1; neighbours 4 O at 1.51–1.56 Å
P ×1; neighbours 4 O at 1.50–1.58 Å
P ×1; neighbours 4 O at 1.52–1.55 Å
O ×1; neighbours 1 P at 1.52 Å, 1 Mn at 1.81 Å
O ×1; neighbours 1 P at 1.51 Å, 1 Mn at 1.81 Å
O ×1; neighbours 1 P at 1.57 Å, 1 Mn at 1.93 Å, 1 Cu at 2.03 Å
O ×1; neighbours 1 P at 1.52 Å, 1 Mn at 1.81 Å
O ×1; neighbours 1 P at 1.47 Å, 1 Ni at 1.95 Å
O ×1; neighbours 1 P at 1.55 Å, 1 Mn at 1.86 Å, 1 Cu at 2.31 Å
O ×1; neighbours 1 P at 1.55 Å, 1 Mn at 1.86 Å, 1 Cu at 2.24 Å
O ×1; neighbours 1 P at 1.58 Å, 1 Mn at 1.91 Å, 1 Cu at 2.03 Å
O ×1; neighbours 1 P at 1.53 Å, 1 Mn at 1.84 Å
O ×1; neighbours 1 P at 1.57 Å, 1 Mn at 1.94 Å, 1 Cu at 2.11 Å
O ×1; neighbours 1 P at 1.51 Å, 1 Cu at 2.03 Å, 1 Ni at 2.12 Å
O ×1; neighbours 1 P at 1.53 Å, 1 Mn at 1.85 Å
O ×1; neighbours 1 P at 1.47 Å, 1 Ni at 1.96 Å
O ×1; neighbours 1 P at 1.56 Å, 1 Mn at 1.95 Å, 1 Cu at 2.08 Å
O ×1; neighbours 1 P at 1.56 Å, 1 Mn at 1.98 Å, 1 Cu at 2.07 Å
O ×1; neighbours 1 P at 1.47 Å, 1 Ni at 1.94 Å
O ×1; neighbours 1 P at 1.58 Å, 1 Mn at 1.95 Å, 1 Cu at 2.04 Å
O ×1; neighbours 1 P at 1.50 Å, 1 Ni at 2.01 Å, 1 Cu at 2.20 Å
O ×1; neighbours 1 P at 1.55 Å, 1 Mn at 1.88 Å, 1 Cu at 2.27 Å
O ×1; neighbours 1 P at 1.52 Å, 1 Mn at 1.85 Å
O ×1; neighbours 1 P at 1.53 Å, 1 Mn at 1.84 Å
O ×1; neighbours 1 P at 1.52 Å, 1 Cu at 1.99 Å, 1 Ni at 2.05 Å
O ×1; neighbours 1 P at 1.53 Å, 1 Mn at 1.83 Å
O ×1; neighbours 1 P at 1.54 Å, 1 Mn at 1.84 Å
Volume 404.4 Å³ per formula unit, formation energy −72.84 eV per formula unit